# Crystal structures of Ba2Co4Nd2O11 (computed, from a machine-learned potential, ±3 kcal/mol)

1) I4/mmm, 231.7 Å³ per formula unit, energy above the lowest 0.1 kcal/mol
   Ba: 12 O at 2.78–2.95 Å
   Nd: 10 O at 2.51–2.78 Å
   Co: 5 to 6 O at 1.81–2.09 Å
   O: 2 Co at 1.81–2.09 Å, 0 to 4 Nd at 2.51–2.78 Å, 0 to 4 Ba at 2.78–2.95 Å

2) Pmmm, 229.5 Å³ per formula unit, energy above the lowest 0.0 kcal/mol
   Ba: 12 O at 2.75–3.06 Å
   Nd: 10 O at 2.50–2.66 Å
   Co: 5 to 6 O at 1.86–2.13 Å
   O: 2 Co at 1.86–2.13 Å, 0 to 4 Ba at 2.75–3.06 Å, 0 to 4 Nd at 2.50–2.66 Å